Relaxed crystal structures (calculated, ±1.2 kcal/mol per atom)

YbAlGa
Space group P6_3mc (No. 186), 6 atoms in the conventional cell
Cell: a = 4.499 Å, c = 7.064 Å
Yb ×2 at 0.0000 0.0000 0.0039; neighbours 6 Ga at 2.97–3.33 Å, 6 Al at 3.02–3.28 Å, 8 Yb at 3.53–4.50 Å
Al ×2 at 0.6667 0.3333 0.7872; neighbours 4 Ga at 2.66–2.98 Å, 6 Yb at 3.02–3.28 Å
Ga ×2 at 0.6667 0.3333 0.2089; neighbours 4 Al at 2.66–2.98 Å, 6 Yb at 2.97–3.33 Å
Volume 61.9 Å³ per formula unit, formation energy −35 kcal/mol

Yb8Al3Ga
Space group C2 (No. 5), 24 atoms in the conventional cell
Cell: a = 9.908 Å, b = 7.441 Å, c = 9.905 Å, β = 98.48 °
Yb ×4 at 0.2857 0.4081 0.9647; neighbours 2 Ga at 3.18 Å, 2 Al at 3.20 Å, 11 Yb at 3.59–4.20 Å
Yb ×4 at 0.2892 0.8984 0.4624; neighbours 4 Al at 3.18–3.21 Å, 11 Yb at 3.59–4.19 Å
Yb ×4 at 0.4580 0.0502 0.7899; neighbours 1 Ga at 3.15 Å, 3 Al at 3.19–3.25 Å, 11 Yb at 3.60–4.20 Å
Yb ×4 at 0.9698 0.0577 0.2842; neighbours 1 Ga at 3.15 Å, 3 Al at 3.19–3.24 Å, 11 Yb at 3.59–4.23 Å
Al ×2 at 0.5000 0.2286 0.5000; neighbours 8 Yb at 3.20–3.25 Å
Al ×4 at 0.7407 0.2290 0.7465; neighbours 8 Yb at 3.18–3.21 Å
Ga ×2 at 0.0000 0.2296 0.0000; neighbours 8 Yb at 3.15–3.19 Å
Volume 361.1 Å³ per formula unit, formation energy −51 kcal/mol